# Relaxed crystal structures (computed, machine-learned potential, ±1.2 kcal/mol per atom)

### Cr3N2
Space group P-3m1 (No. 164), 5 atoms in the conventional cell
Cell: a = 2.814 Å, c = 6.867 Å
Cr ×2 at 0.6667 0.3333 0.3466; neighbours 3 N at 1.98 Å
Cr ×1 at 0.0000 0.0000 0.0000; neighbours 6 N at 2.04 Å
N ×2 at 0.6667 0.3333 0.8193; neighbours 6 Cr at 1.98–2.04 Å
Volume 47.1 Å³ per formula unit, formation energy −46 kcal/mol

### CrN2
Space group P1 (No. 1), 96 atoms in the conventional cell
Cell: a = 7.880 Å, b = 9.773 Å, c = 17.143 Å, α = 87.03 °, β = 85.80 °, γ = 68.30 °
Cr: neighbours 4 to 6 N at 1.60–2.53 Å, 0 to 4 Cr at 2.47–2.61 Å
N: neighbours 0 to 6 Cr at 1.60–2.53 Å, 0 to 1 N at 1.10–1.34 Å
Volume 38.2 Å³ per formula unit, formation energy 11 kcal/mol

### CrN2
Space group P1 (No. 1), 54 atoms in the conventional cell
Cell: a = 8.891 Å, b = 9.715 Å, c = 9.807 Å, α = 111.45 °, β = 107.43 °, γ = 101.12 °
Cr ×1 at 0.9769 0.4263 0.6776; neighbours 4 N at 1.83–2.03 Å
Cr ×1 at 0.6778 0.5152 0.2057; neighbours 4 N at 1.78–1.94 Å
Cr ×1 at 0.5437 0.7968 0.2059; neighbours 5 N at 1.93–2.56 Å
Cr ×1 at 0.6670 0.2245 0.6646; neighbours 4 N at 1.74–1.86 Å
Cr ×1 at 0.9833 0.5496 0.2002; neighbours 6 N at 1.94–2.12 Å, 1 Cr at 2.51 Å
Cr ×1 at 0.2397 0.7208 0.8036; neighbours 5 N at 1.60–2.12 Å
Cr ×1 at 0.4186 0.0064 0.7369; neighbours 4 N at 1.69–1.89 Å
Cr ×1 at 0.3067 0.6341 0.2510; neighbours 4 N at 1.75–1.94 Å, 2 Cr at 2.54–2.57 Å
Cr ×1 at 0.2827 0.4584 0.9737; neighbours 4 N at 1.71–2.00 Å, 1 Cr at 2.54 Å
Cr ×1 at 0.4909 0.1281 0.0593; neighbours 5 N at 1.83–2.13 Å, 2 Cr at 2.51–2.54 Å
Cr ×1 at 0.6505 0.9404 0.0438; neighbours 6 N at 1.91–2.11 Å, 1 Cr at 2.51 Å
Cr ×1 at 0.7533 0.5337 0.8747; neighbours 4 N at 1.70–2.01 Å
Cr ×1 at 0.1101 0.6878 0.0391; neighbours 6 N at 1.61–2.60 Å, 1 Cr at 2.57 Å
Cr ×1 at 0.7402 0.2724 0.0165; neighbours 5 N at 1.76–2.12 Å, 1 Cr at 2.61 Å
Cr ×1 at 0.3200 0.9810 0.1846; neighbours 5 N at 1.83–2.28 Å
Cr ×1 at 0.0256 0.2727 0.9956; neighbours 5 N at 1.85–2.11 Å, 1 Cr at 2.61 Å
Cr ×1 at 0.7304 0.2007 0.3211; neighbours 4 N at 1.61–1.98 Å, 1 Cr at 2.54 Å
Cr ×1 at 0.0911 0.6585 0.4988; neighbours 4 N at 1.69–1.83 Å, 1 Cr at 2.51 Å
N ×1 at 0.9515 0.9930 0.5368; neighbours 1 N at 1.10 Å
N ×1 at 0.6003 0.5716 0.5249; neighbours 1 N at 1.10 Å
N ×1 at 0.8179 0.9314 0.4577; neighbours 1 N at 1.10 Å, 1 Cr at 2.56 Å
N ×1 at 0.7761 0.2507 0.5357; neighbours 3 Cr at 1.86–1.91 Å
N ×1 at 0.8849 0.6270 0.3569; neighbours 3 Cr at 1.78–1.98 Å
N ×1 at 0.0607 0.5352 0.5807; neighbours 3 Cr at 1.69–2.12 Å
N ×1 at 0.2228 0.8376 0.6673; neighbours 3 Cr at 1.76–2.04 Å
N ×1 at 0.2137 0.6197 0.3813; neighbours 3 Cr at 1.75–2.05 Å
N ×1 at 0.9287 0.5702 0.8246; neighbours 3 Cr at 1.78–1.96 Å
N ×1 at 0.8520 0.1203 0.2536; neighbours 2 Cr at 1.61–2.11 Å
N ×1 at 0.5409 0.0153 0.1887; neighbours 5 Cr at 1.89–2.20 Å
N ×1 at 0.8244 0.2526 0.8391; neighbours 3 Cr at 1.74–2.05 Å
N ×1 at 0.1212 0.4970 0.0597; neighbours 5 Cr at 1.87–2.10 Å
N ×1 at 0.2011 0.8403 0.9725; neighbours 3 Cr at 1.82–1.96 Å
N ×1 at 0.6078 0.0556 0.9178; neighbours 4 Cr at 1.87–1.98 Å
N ×1 at 0.0062 0.7427 0.1458; neighbours 2 Cr at 1.61–2.12 Å
N ×1 at 0.2205 0.5282 0.8375; neighbours 4 Cr at 1.71–2.60 Å
N ×1 at 0.6539 0.3190 0.2028; neighbours 4 Cr at 1.83–2.12 Å
N ×1 at 0.6889 0.7665 0.0937; neighbours 1 N at 1.20 Å, 2 Cr at 1.93–1.98 Å
N ×1 at 0.5898 0.3881 0.7084; neighbours 2 Cr at 1.70–1.81 Å
N ×1 at 0.7392 0.4710 0.0358; neighbours 4 Cr at 1.84–2.06 Å
N ×1 at 0.4406 0.7866 0.8804; neighbours 2 Cr at 1.60–1.91 Å
N ×1 at 0.3604 0.1670 0.8631; neighbours 1 N at 1.19 Å, 2 Cr at 1.87–2.13 Å
N ×1 at 0.4794 0.5751 0.1859; neighbours 4 Cr at 1.94–2.04 Å
N ×1 at 0.5743 0.6739 0.5961; neighbours 1 N at 1.10 Å
N ×1 at 0.9465 0.3318 0.1563; neighbours 3 Cr at 1.76–1.94 Å
N ×1 at 0.3414 0.8156 0.2438; neighbours 4 Cr at 1.76–2.13 Å
N ×1 at 0.4904 0.0497 0.6108; neighbours 2 Cr at 1.69–1.86 Å
N ×1 at 0.2051 0.1967 0.4667; neighbours 1 N at 1.10 Å
N ×1 at 0.9102 0.8986 0.7931; neighbours 1 N at 1.10 Å
N ×1 at 0.3023 0.1648 0.1246; neighbours 1 N at 1.18 Å, 2 Cr at 2.01–2.09 Å
N ×1 at 0.2081 0.2326 0.1023; neighbours 1 N at 1.18 Å, 1 Cr at 1.85 Å
N ×1 at 0.3189 0.2797 0.8813; neighbours 1 N at 1.19 Å, 1 Cr at 1.78 Å
N ×1 at 0.7248 0.7414 0.9801; neighbours 1 N at 1.20 Å, 2 Cr at 2.01–2.10 Å
N ×1 at 0.2432 0.1198 0.3799; neighbours 1 N at 1.10 Å, 1 Cr at 2.28 Å
N ×1 at 0.9437 0.0264 0.8619; neighbours 1 N at 1.10 Å, 1 Cr at 2.11 Å
Volume 39.3 Å³ per formula unit, formation energy 12 kcal/mol

### CrN2
Space group P-42_1m (No. 113), 6 atoms in the conventional cell
Cell: a = 4.688 Å, c = 2.733 Å
Cr ×2 at 0.0000 0.5000 0.1584; neighbours 6 N at 1.69–2.13 Å
N ×4 at 0.3017 0.1983 0.2295; neighbours 3 Cr at 1.69–2.13 Å
Volume 30.0 Å³ per formula unit, formation energy 24 kcal/mol

# Relaxed crystal structure (±0.05 eV per atom)

CrN2
Space group P-1 (No. 2), 48 atoms in the conventional cell
Cell: a = 6.080 Å, b = 9.866 Å, c = 10.456 Å, α = 85.00 °, β = 83.07 °, γ = 81.86 °
Cr ×2; neighbours 5 N at 1.95–2.19 Å
Cr ×2; neighbours 5 N at 1.70–2.04 Å, 1 Cr at 2.47 Å
Cr ×2; neighbours 6 N at 1.90–2.38 Å, 1 Cr at 2.43 Å
Cr ×2; neighbours 4 N at 1.71–1.87 Å, 1 Cr at 2.51 Å
Cr ×2; neighbours 4 N at 1.60–1.92 Å, 2 Cr at 2.51–2.54 Å
Cr ×2; neighbours 5 N at 1.82–2.06 Å, 3 Cr at 2.43–2.51 Å
Cr ×2; neighbours 4 N at 1.69–1.97 Å
Cr ×2; neighbours 5 N at 1.72–2.03 Å, 1 Cr at 2.51 Å
N ×2; neighbours 1 N at 1.17 Å, 2 Cr at 2.02–2.19 Å
N ×2; neighbours 1 N at 1.10 Å
N ×2; neighbours 3 Cr at 1.70–1.97 Å
N ×2; neighbours 3 Cr at 1.69–2.03 Å
N ×2; neighbours 4 Cr at 1.87–2.06 Å
N ×2; neighbours 1 N at 1.17 Å, 1 Cr at 2.04 Å
N ×2; neighbours 3 Cr at 1.71–2.00 Å
N ×2; neighbours 2 Cr at 1.60–1.90 Å
N ×2; neighbours 4 Cr at 1.84–2.15 Å
N ×2; neighbours 1 N at 1.10 Å, 1 Cr at 2.20 Å
N ×2; neighbours 3 Cr at 1.76–2.02 Å
N ×2; neighbours 2 Cr at 1.72–1.80 Å
N ×2; neighbours 1 N at 1.26 Å, 2 Cr at 1.87–1.98 Å
N ×2; neighbours 4 Cr at 1.82–2.38 Å
N ×2; neighbours 1 N at 1.26 Å, 2 Cr at 1.90–1.96 Å
N ×2; neighbours 1 N at 1.25 Å, 2 Cr at 1.85–1.95 Å
Volume 38.4 Å³ per formula unit, formation energy 0.65 eV per formula unit